Relaxed crystal structures (calculated, from a machine-learned potential, ±0.03 eV/atom)

### Fe3OF5
Space group P1 (No. 1), 18 atoms in the conventional cell
Cell: a = 4.688 Å, b = 5.646 Å, c = 7.873 Å, α = 88.24 °, β = 89.16 °, γ = 88.42 °
Fe ×1 at 0.5041 0.1688 0.3348; neighbours 6 F at 1.96–2.13 Å
Fe ×1 at 0.5165 0.4880 0.9933; neighbours 1 O at 1.82 Å, 5 F at 1.99–2.04 Å
Fe ×1 at 0.5118 0.8218 0.6597; neighbours 1 O at 1.90 Å, 5 F at 2.03–2.17 Å
Fe ×1 at 0.9924 0.6689 0.3465; neighbours 1 O at 2.00 Å, 5 F at 2.00–2.18 Å
Fe ×1 at 0.9632 0.3514 0.6761; neighbours 2 O at 1.82–1.89 Å, 4 F at 1.99–2.12 Å
Fe ×1 at 0.9968 0.0085 0.9917; neighbours 1 O at 2.04 Å, 5 F at 2.05–2.14 Å
O ×1 at 0.8023 0.6152 0.5729; neighbours 3 Fe at 1.82–2.00 Å
O ×1 at 0.7921 0.3035 0.8928; neighbours 3 Fe at 1.82–2.04 Å
F ×1 at 0.8119 0.9750 0.2307; neighbours 3 Fe at 1.97–2.09 Å
F ×1 at 0.6821 0.7936 0.9137; neighbours 3 Fe at 1.99–2.16 Å
F ×1 at 0.6913 0.4764 0.2229; neighbours 3 Fe at 1.99–2.13 Å
F ×1 at 0.7174 0.1241 0.5633; neighbours 3 Fe at 1.99–2.10 Å
F ×1 at 0.3123 0.8642 0.4244; neighbours 3 Fe at 2.00–2.09 Å
F ×1 at 0.2889 0.5302 0.7814; neighbours 3 Fe at 2.00–2.17 Å
F ×1 at 0.3041 0.2137 0.0947; neighbours 3 Fe at 2.00–2.13 Å
F ×1 at 0.2047 0.0441 0.7534; neighbours 3 Fe at 2.03–2.12 Å
F ×1 at 0.2051 0.3558 0.4495; neighbours 3 Fe at 1.96–2.15 Å
F ×1 at 0.2029 0.6970 0.0980; neighbours 3 Fe at 2.04–2.18 Å
Volume 104.1 Å³ per formula unit, formation energy -2.312 eV/atom

### FeOF
Space group Pm (No. 6), 54 atoms in the conventional cell
Cell: a = 13.822 Å, b = 3.027 Å, c = 13.886 Å, β = 90.12 °
Fe ×1 at 0.9861 0.5000 0.0010; neighbours 3 O at 1.88 Å, 3 F at 2.09–2.12 Å
Fe ×1 at 0.9969 0.5000 0.6654; neighbours 2 O at 1.87–1.90 Å, 4 F at 1.98–2.02 Å
Fe ×1 at 0.9872 0.5000 0.3370; neighbours 3 O at 1.87–1.89 Å, 3 F at 2.08–2.11 Å
Fe ×1 at 0.8302 0.0000 0.8518; neighbours 3 O at 1.82–1.91 Å, 3 F at 2.12–2.19 Å
Fe ×1 at 0.8479 0.0000 0.5047; neighbours 3 O at 1.89–1.91 Å, 3 F at 2.06–2.09 Å
Fe ×1 at 0.8471 0.0000 0.1695; neighbours 3 O at 1.90 Å, 3 F at 2.06–2.09 Å
Fe ×1 at 0.6595 0.5000 0.9961; neighbours 5 O at 1.94–1.98 Å, 1 F at 2.14 Å
Fe ×1 at 0.6546 0.5000 0.6704; neighbours 3 O at 1.89 Å, 3 F at 2.06–2.11 Å
Fe ×1 at 0.6548 0.5000 0.3372; neighbours 3 O at 1.88 Å, 3 F at 2.10 Å
Fe ×1 at 0.5143 0.0000 0.5035; neighbours 3 O at 1.88 Å, 3 F at 2.09–2.11 Å
Fe ×1 at 0.5127 0.0000 0.8356; neighbours 3 O at 1.86–1.89 Å, 3 F at 2.12 Å
Fe ×1 at 0.5195 0.0000 0.1672; neighbours 3 O at 1.82–1.89 Å, 3 F at 2.11–2.16 Å
Fe ×1 at 0.3228 0.5000 0.0054; neighbours 2 O at 1.88 Å, 4 F at 1.98–2.07 Å
Fe ×1 at 0.3198 0.5000 0.6701; neighbours 3 O at 1.90 Å, 3 F at 2.03–2.10 Å
Fe ×1 at 0.3245 0.5000 0.3321; neighbours 3 O at 1.90 Å, 3 F at 2.07 Å
Fe ×1 at 0.1581 0.0000 0.8157; neighbours 3 O at 1.89–1.91 Å, 3 F at 2.06–2.11 Å
Fe ×1 at 0.1848 0.0000 0.4982; neighbours 3 O at 1.87–1.89 Å, 3 F at 2.10–2.15 Å
Fe ×1 at 0.1786 0.0000 0.1690; neighbours 3 O at 1.89–1.92 Å, 3 F at 2.06–2.09 Å
O ×1 at 0.9367 0.0000 0.4017; neighbours 3 Fe at 1.89 Å
O ×1 at 0.9341 0.0000 0.0638; neighbours 3 Fe at 1.89 Å
O ×1 at 0.9030 0.5000 0.8936; neighbours 3 Fe at 1.88–1.91 Å
O ×1 at 0.9008 0.5000 0.5699; neighbours 3 Fe at 1.87–1.91 Å
O ×1 at 0.9015 0.5000 0.2326; neighbours 3 Fe at 1.87–1.90 Å
O ×1 at 0.7297 0.0000 0.9360; neighbours 3 Fe at 1.82–1.98 Å
O ×1 at 0.6034 0.0000 0.7335; neighbours 3 Fe at 1.89 Å
O ×1 at 0.6034 0.0000 0.4009; neighbours 3 Fe at 1.88 Å
O ×1 at 0.6014 0.0000 0.0648; neighbours 3 Fe at 1.82–1.96 Å
O ×1 at 0.5573 0.5000 0.9004; neighbours 3 Fe at 1.86–1.94 Å
O ×1 at 0.5650 0.5000 0.5672; neighbours 3 Fe at 1.89 Å
O ×1 at 0.5672 0.5000 0.2336; neighbours 3 Fe at 1.88 Å
O ×1 at 0.2669 0.0000 0.7338; neighbours 3 Fe at 1.89 Å
O ×1 at 0.2715 0.0000 0.3954; neighbours 3 Fe at 1.87–1.90 Å
O ×1 at 0.2641 0.0000 0.0603; neighbours 3 Fe at 1.88–1.92 Å
O ×1 at 0.2317 0.5000 0.5650; neighbours 3 Fe at 1.89 Å
O ×1 at 0.2346 0.5000 0.2287; neighbours 3 Fe at 1.89 Å
O ×1 at 0.0934 0.5000 0.7627; neighbours 3 Fe at 1.90 Å
F ×1 at 0.9307 0.0000 0.7298; neighbours 3 Fe at 1.98–2.19 Å
F ×1 at 0.7713 0.5000 0.7627; neighbours 3 Fe at 2.06–2.12 Å
F ×1 at 0.7695 0.5000 0.4364; neighbours 3 Fe at 2.09 Å
F ×1 at 0.7675 0.5000 0.1072; neighbours 3 Fe at 2.06–2.14 Å
F ×1 at 0.7362 0.0000 0.2712; neighbours 3 Fe at 2.09 Å
F ×1 at 0.7339 0.0000 0.5997; neighbours 3 Fe at 2.06–2.11 Å
F ×1 at 0.4327 0.5000 0.7638; neighbours 3 Fe at 2.03–2.12 Å
F ×1 at 0.4351 0.5000 0.4328; neighbours 3 Fe at 2.07–2.11 Å
F ×1 at 0.4316 0.5000 0.0989; neighbours 3 Fe at 1.98–2.16 Å
F ×1 at 0.3910 0.0000 0.9293; neighbours 3 Fe at 2.07–2.13 Å
F ×1 at 0.3982 0.0000 0.5996; neighbours 3 Fe at 2.09–2.10 Å
F ×1 at 0.4021 0.0000 0.2644; neighbours 3 Fe at 2.08–2.11 Å
F ×1 at 0.2279 0.5000 0.8954; neighbours 3 Fe at 2.01–2.11 Å
F ×1 at 0.1030 0.5000 0.4325; neighbours 3 Fe at 2.08–2.10 Å
F ×1 at 0.0992 0.5000 0.1013; neighbours 3 Fe at 2.09 Å
F ×1 at 0.0712 0.0000 0.9357; neighbours 3 Fe at 2.06–2.12 Å
F ×1 at 0.0648 0.0000 0.5966; neighbours 3 Fe at 2.02–2.15 Å
F ×1 at 0.0687 0.0000 0.2685; neighbours 3 Fe at 2.06–2.11 Å
Volume 32.3 Å³ per formula unit, formation energy -2.092 eV/atom

### FeOF
Space group Pm (No. 6), 18 atoms in the conventional cell
Cell: a = 6.519 Å, b = 3.028 Å, c = 10.297 Å, β = 108.33 °
Fe ×1 at 0.0327 0.5000 0.0108; neighbours 3 O at 1.89 Å, 3 F at 2.07–2.09 Å
Fe ×1 at 0.6462 0.5000 0.3439; neighbours 3 O at 1.89 Å, 3 F at 2.07–2.10 Å
Fe ×1 at 0.3145 0.5000 0.6783; neighbours 3 O at 1.89 Å, 3 F at 2.07–2.09 Å
Fe ×1 at 0.1699 0.0000 0.3173; neighbours 3 O at 1.89 Å, 3 F at 2.06–2.11 Å
Fe ×1 at 0.8383 0.0000 0.6516; neighbours 3 O at 1.89 Å, 3 F at 2.06–2.11 Å
Fe ×1 at 0.4853 0.0000 0.9847; neighbours 3 O at 1.89 Å, 3 F at 2.06–2.11 Å
O ×1 at 0.4661 0.0000 0.3302; neighbours 3 Fe at 1.89 Å
O ×1 at 0.1365 0.0000 0.6713; neighbours 3 Fe at 1.89 Å
O ×1 at 0.0899 0.5000 0.2025; neighbours 3 Fe at 1.89 Å
O ×1 at 0.7657 0.5000 0.5364; neighbours 3 Fe at 1.89 Å
O ×1 at 0.4496 0.5000 0.8697; neighbours 3 Fe at 1.89 Å
O ×1 at 0.2032 0.0000 0.0007; neighbours 3 Fe at 1.90 Å
F ×1 at 0.8074 0.0000 0.0003; neighbours 3 Fe at 2.06–2.09 Å
F ×1 at 0.2307 0.5000 0.4670; neighbours 3 Fe at 2.07–2.11 Å
F ×1 at 0.8874 0.5000 0.8007; neighbours 3 Fe at 2.07–2.11 Å
F ×1 at 0.5832 0.5000 0.1339; neighbours 3 Fe at 2.07–2.11 Å
F ×1 at 0.8656 0.0000 0.3375; neighbours 3 Fe at 2.06–2.10 Å
F ×1 at 0.5279 0.0000 0.6633; neighbours 3 Fe at 2.06–2.09 Å
Volume 32.2 Å³ per formula unit, formation energy -2.104 eV/atom

### Fe6O7F5
Space group P1 (No. 1), 18 atoms in the conventional cell
Cell: a = 5.506 Å, b = 5.515 Å, c = 7.156 Å, α = 71.46 °, β = 71.39 °, γ = 70.92 °
Fe ×1 at 0.3234 0.3042 0.1581; neighbours 4 O at 1.88–1.98 Å, 2 F at 2.12 Å
Fe ×1 at 0.6613 0.6631 0.3317; neighbours 4 O at 1.87–1.89 Å, 2 F at 2.06–2.09 Å
Fe ×1 at 0.3793 0.3221 0.6851; neighbours 3 O at 1.87–1.90 Å, 3 F at 2.05–2.16 Å
Fe ×1 at 0.6690 0.6712 0.8376; neighbours 4 O at 1.92–2.05 Å, 2 F at 2.04 Å
Fe ×1 at 0.0009 0.0219 0.4936; neighbours 3 O at 1.89–1.95 Å, 3 F at 1.97–2.10 Å
Fe ×1 at 0.9668 0.0278 0.9982; neighbours 3 O at 1.85–1.99 Å, 3 F at 2.00–2.05 Å
O ×1 at 0.3681 0.9549 0.3367; neighbours 3 Fe at 1.87–1.95 Å
O ×1 at 0.7606 0.7682 0.0484; neighbours 3 Fe at 1.87–2.00 Å
O ×1 at 0.2184 0.2270 0.9629; neighbours 3 Fe at 1.88–1.95 Å
O ×1 at 0.5789 0.5742 0.6184; neighbours 3 Fe at 1.89–2.05 Å
O ×1 at 0.6593 0.0212 0.6694; neighbours 3 Fe at 1.87–1.92 Å
O ×1 at 0.9588 0.3722 0.3312; neighbours 3 Fe at 1.88–1.98 Å
O ×1 at 0.6772 0.3159 0.9962; neighbours 3 Fe at 1.85–1.93 Å
F ×1 at 0.0482 0.6290 0.6634; neighbours 3 Fe at 2.04–2.10 Å
F ×1 at 0.1152 0.0989 0.6980; neighbours 3 Fe at 1.97–2.16 Å
F ×1 at 0.4219 0.4225 0.3728; neighbours 3 Fe at 2.06–2.12 Å
F ×1 at 0.9068 0.9000 0.2995; neighbours 3 Fe at 1.98–2.09 Å
F ×1 at 0.2858 0.7059 0.9988; neighbours 3 Fe at 2.04–2.12 Å
Volume 189.0 Å³ per formula unit, formation energy -1.927 eV/atom

### Fe5O4F8
Space group Cmmm (No. 65), 34 atoms in the conventional cell
Cell: a = 6.331 Å, b = 6.806 Å, c = 8.732 Å
Fe ×4 at 0.0000 0.0000 0.1804; neighbours 4 F at 1.89–2.03 Å, 2 O at 1.94 Å
Fe ×2 at 0.5000 0.0000 0.0000; neighbours 4 O at 1.84 Å, 2 F at 2.12 Å
Fe ×4 at 0.5000 0.0000 0.6730; neighbours 4 F at 1.94–1.97 Å, 2 O at 1.94 Å
O ×8 at 0.3043 0.0000 0.8444; neighbours 3 Fe at 1.84–1.94 Å
F ×4 at 0.5000 0.3112 0.0000; neighbours 3 Fe at 2.03–2.12 Å
F ×8 at 0.5000 0.2897 0.3222; neighbours 2 Fe at 1.89–1.97 Å
F ×4 at 0.3070 0.0000 0.5000; neighbours 2 Fe at 1.94 Å
Volume 188.1 Å³ per formula unit, formation energy -2.135 eV/atom

### Fe4O3F5
Space group C2/m (No. 12), 48 atoms in the conventional cell
Cell: a = 13.661 Å, b = 6.838 Å, c = 6.370 Å, β = 117.26 °
Fe ×4 at 0.1275 0.0000 0.1207; neighbours 2 O at 1.87–1.90 Å, 4 F at 2.00–2.05 Å
Fe ×4 at 0.1233 0.5000 0.5928; neighbours 1 O at 1.89 Å, 5 F at 2.01–2.10 Å
Fe ×2 at 0.0000 0.0000 0.5000; neighbours 4 O at 1.99 Å, 2 F at 2.02 Å
Fe ×2 at 0.5000 0.0000 0.0000; neighbours 2 O at 1.88 Å, 4 F at 2.02–2.07 Å
Fe ×4 at 0.2604 0.5000 0.2735; neighbours 3 O at 1.89–1.93 Å, 3 F at 2.05–2.22 Å
O ×4 at 0.1239 0.0000 0.4151; neighbours 3 Fe at 1.89–2.00 Å
O ×4 at 0.1249 0.5000 0.2979; neighbours 3 Fe at 1.88–1.93 Å
O ×4 at 0.1253 0.0000 0.8245; neighbours 3 Fe at 1.87–1.99 Å
F ×4 at 0.5000 0.7955 0.5000; neighbours 3 Fe at 2.02–2.06 Å
F ×8 at 0.2478 0.2009 0.2421; neighbours 3 Fe at 2.00–2.10 Å
F ×4 at 0.5000 0.6970 0.0000; neighbours 3 Fe at 2.05–2.07 Å
F ×4 at 0.1230 0.5000 0.9076; neighbours 3 Fe at 2.01–2.22 Å
Volume 132.2 Å³ per formula unit, formation energy -2.144 eV/atom

### Fe10O11F9
Space group Pm (No. 6), 30 atoms in the conventional cell
Cell: a = 4.605 Å, b = 15.021 Å, c = 4.622 Å, β = 92.05 °
Fe ×2 at 0.0004 0.3963 0.0182; neighbours 3 O at 1.87–1.97 Å, 3 F at 1.99–2.03 Å
Fe ×2 at 0.9533 0.8003 0.0026; neighbours 3 O at 1.87–1.90 Å, 3 F at 2.03–2.13 Å
Fe ×1 at 0.9543 0.0000 0.0040; neighbours 3 O at 1.87–1.89 Å, 3 F at 2.02–2.12 Å
Fe ×1 at 0.4995 0.5000 0.5116; neighbours 4 O at 1.86 Å, 2 F at 2.04–2.07 Å
Fe ×2 at 0.5346 0.8977 0.5000; neighbours 3 O at 1.88–1.90 Å, 3 F at 2.06–2.12 Å
Fe ×2 at 0.5373 0.6914 0.4929; neighbours 4 O at 1.90–1.97 Å, 2 F at 2.14 Å
O ×2 at 0.8095 0.6984 0.1930; neighbours 3 Fe at 1.87–1.90 Å
O ×2 at 0.7971 0.8999 0.1917; neighbours 3 Fe at 1.89 Å
O ×2 at 0.7032 0.4084 0.7022; neighbours 3 Fe at 1.87–1.97 Å
O ×2 at 0.6897 0.7966 0.6865; neighbours 3 Fe at 1.87–1.93 Å
O ×1 at 0.6881 0.0000 0.6881; neighbours 3 Fe at 1.87–1.89 Å
O ×2 at 0.3100 0.4071 0.3160; neighbours 3 Fe at 1.86–1.97 Å
F ×1 at 0.8108 0.5000 0.2006; neighbours 3 Fe at 1.99–2.07 Å
F ×2 at 0.2980 0.7991 0.2902; neighbours 3 Fe at 2.03–2.15 Å
F ×1 at 0.2952 0.0000 0.2925; neighbours 3 Fe at 2.02–2.10 Å
F ×1 at 0.1961 0.5000 0.8238; neighbours 3 Fe at 2.03–2.04 Å
F ×2 at 0.1926 0.8997 0.7951; neighbours 3 Fe at 2.11 Å
F ×2 at 0.2024 0.7001 0.8013; neighbours 3 Fe at 2.01–2.14 Å
Volume 319.5 Å³ per formula unit, formation energy -2.005 eV/atom

### Fe2O3F
Space group Pm (No. 6), 24 atoms in the conventional cell
Cell: a = 4.650 Å, b = 2.880 Å, c = 18.470 Å, β = 91.77 °
Fe ×1 at 0.9971 0.5000 0.7445; neighbours 4 O at 1.86–2.00 Å, 2 F at 2.04 Å
Fe ×1 at 0.9632 0.5000 0.9978; neighbours 5 O at 1.87–2.01 Å, 1 F at 2.14 Å
Fe ×1 at 0.0512 0.5000 0.2434; neighbours 4 O at 1.87–2.03 Å, 2 F at 2.04 Å
Fe ×1 at 0.0276 0.5000 0.4944; neighbours 4 O at 1.87–1.99 Å, 2 F at 2.03 Å
Fe ×1 at 0.5373 0.0000 0.1326; neighbours 4 O at 1.87–2.04 Å, 2 F at 2.05 Å
Fe ×1 at 0.4474 0.0000 0.8787; neighbours 5 O at 1.87–1.99 Å, 1 F at 2.16 Å
Fe ×1 at 0.5032 0.0000 0.3791; neighbours 5 O at 1.87–1.93 Å, 1 F at 2.19 Å
Fe ×1 at 0.4728 0.0000 0.6294; neighbours 5 O at 1.87–1.93 Å, 1 F at 2.21 Å
O ×1 at 0.2381 0.0000 0.2004; neighbours 3 Fe at 1.87–1.90 Å
O ×1 at 0.2071 0.0000 0.4501; neighbours 3 Fe at 1.87–1.93 Å
O ×1 at 0.1791 0.0000 0.7011; neighbours 3 Fe at 1.86–1.93 Å
O ×1 at 0.1448 0.0000 0.9528; neighbours 3 Fe at 1.88–1.99 Å
O ×1 at 0.3097 0.5000 0.5778; neighbours 3 Fe at 1.87–1.99 Å
O ×1 at 0.2743 0.5000 0.8293; neighbours 3 Fe at 1.87–2.00 Å
O ×1 at 0.3431 0.5000 0.3275; neighbours 3 Fe at 1.87–2.03 Å
O ×1 at 0.6997 0.5000 0.4230; neighbours 3 Fe at 1.88–1.98 Å
O ×1 at 0.6429 0.5000 0.9226; neighbours 3 Fe at 1.87–2.01 Å
O ×1 at 0.7360 0.5000 0.1745; neighbours 3 Fe at 1.87–1.91 Å
O ×1 at 0.6724 0.5000 0.6725; neighbours 3 Fe at 1.88–1.98 Å
O ×1 at 0.8031 0.0000 0.0466; neighbours 3 Fe at 1.87–2.04 Å
F ×1 at 0.3156 0.5000 0.0747; neighbours 3 Fe at 2.05–2.14 Å
F ×1 at 0.7766 0.0000 0.7983; neighbours 3 Fe at 2.04–2.16 Å
F ×1 at 0.8465 0.0000 0.3005; neighbours 3 Fe at 2.04–2.19 Å
F ×1 at 0.8115 0.0000 0.5483; neighbours 3 Fe at 2.03–2.21 Å
Volume 61.8 Å³ per formula unit, formation energy -1.660 eV/atom

Relaxed crystal structure (±0.7 kcal/mol per atom)

Fe4OF7
Space group Cc (No. 9), 48 atoms in the conventional cell
Cell: a = 9.243 Å, b = 6.577 Å, c = 9.234 Å, β = 92.39 °
Fe ×4 at 0.1157 0.7618 0.3660; neighbours 1 O at 1.80 Å, 5 F at 2.00–2.09 Å
Fe ×4 at 0.8792 0.2432 0.6288; neighbours 5 F at 1.98–2.20 Å, 1 O at 2.02 Å
Fe ×4 at 0.0019 0.2269 0.2519; neighbours 1 O at 1.91 Å, 5 F at 2.05–2.12 Å
Fe ×4 at 0.2495 0.7473 0.9994; neighbours 6 F at 2.01–2.10 Å
O ×4 at 0.0066 0.9368 0.2580; neighbours 3 Fe at 1.80–2.02 Å
F ×4 at 0.7414 0.4436 0.4942; neighbours 3 Fe at 2.02–2.18 Å
F ×4 at 0.0097 0.5377 0.2583; neighbours 3 Fe at 2.01–2.20 Å
F ×4 at 0.2429 0.5584 0.4901; neighbours 3 Fe at 2.01–2.14 Å
F ×4 at 0.0250 0.7413 0.9783; neighbours 3 Fe at 1.98–2.10 Å
F ×4 at 0.7737 0.2445 0.2257; neighbours 3 Fe at 2.00–2.12 Å
F ×4 at 0.9757 0.2616 0.0242; neighbours 3 Fe at 2.00–2.12 Å
F ×4 at 0.2287 0.7561 0.7750; neighbours 3 Fe at 1.98–2.10 Å
Volume 140.2 Å³ per formula unit, formation energy -648 kcal/mol